# Crystal structures (computed, from a machine-learned potential, ±0.7 kcal/mol per atom)

LiMn3P6O20
Space group Cc (No. 9), 120 atoms in the conventional cell
Cell: a = 9.655 Å, b = 13.708 Å, c = 12.171 Å, β = 92.80 °
Li ×4 at 0.8645 0.1270 0.0781; neighbours 4 O at 1.93–2.10 Å
Mn ×4 at 0.5905 0.7830 0.0103; neighbours 5 O at 1.87–2.02 Å
Mn ×4 at 0.7995 0.9677 0.1998; neighbours 6 O at 1.87–2.31 Å
Mn ×4 at 0.8061 0.5134 0.7985; neighbours 6 O at 1.88–2.17 Å
P ×4 at 0.5528 0.6227 0.3028; neighbours 4 O at 1.48–1.58 Å
P ×4 at 0.5549 0.8726 0.6990; neighbours 4 O at 1.48–1.58 Å
P ×4 at 0.5245 0.6769 0.7887; neighbours 4 O at 1.47–1.60 Å
P ×4 at 0.4995 0.8132 0.2029; neighbours 4 O at 1.47–1.57 Å
P ×4 at 0.8223 0.9333 0.9350; neighbours 4 O at 1.51–1.59 Å
P ×4 at 0.8090 0.5837 0.0580; neighbours 4 O at 1.50–1.63 Å
O ×4 at 0.4713 0.5770 0.2098; neighbours 1 P at 1.49 Å, 1 Li at 1.98 Å, 1 Mn at 2.23 Å
O ×4 at 0.4891 0.9217 0.7910; neighbours 1 P at 1.48 Å, 1 Mn at 2.17 Å
O ×4 at 0.4100 0.8734 0.2694; neighbours 1 P at 1.47 Å, 1 Mn at 1.89 Å
O ×4 at 0.3932 0.6506 0.7199; neighbours 1 P at 1.53 Å, 1 Mn at 1.87 Å
O ×4 at 0.4705 0.6112 0.4113; neighbours 2 P at 1.58 Å
O ×4 at 0.4552 0.8635 0.5941; neighbours 2 P at 1.57–1.63 Å
O ×4 at 0.4346 0.7577 0.1033; neighbours 1 P at 1.54 Å, 1 Li at 1.93 Å, 1 Mn at 1.96 Å
O ×4 at 0.4835 0.7234 0.8970; neighbours 1 P at 1.53 Å, 1 Mn at 1.87 Å
O ×4 at 0.5959 0.7627 0.7219; neighbours 2 P at 1.58–1.60 Å
O ×4 at 0.5627 0.7368 0.2879; neighbours 2 P at 1.57 Å
O ×4 at 0.6996 0.4031 0.8309; neighbours 1 P at 1.48 Å, 1 Mn at 1.88 Å
O ×4 at 0.6906 0.0835 0.1635; neighbours 1 P at 1.52 Å, 1 Mn at 1.94 Å, 1 Li at 2.10 Å
O ×4 at 0.6251 0.5965 0.8025; neighbours 1 P at 1.47 Å, 1 Mn at 2.09 Å
O ×4 at 0.6199 0.8642 0.1464; neighbours 1 P at 1.55 Å, 2 Mn at 2.00–2.31 Å
O ×4 at 0.7029 0.6637 0.0531; neighbours 1 P at 1.50 Å, 1 Mn at 2.02 Å
O ×4 at 0.7229 0.1515 0.4287; neighbours 1 P at 1.51 Å, 1 Mn at 1.88 Å
O ×4 at 0.7825 0.4927 0.6445; neighbours 1 P at 1.52 Å, 1 Mn at 1.90 Å
O ×4 at 0.7872 0.9861 0.3528; neighbours 1 P at 1.52 Å, 1 Mn at 1.89 Å
O ×4 at 0.8405 0.4652 0.4516; neighbours 1 P at 1.50 Å, 1 Mn at 1.90 Å
O ×4 at 0.8422 0.9795 0.0471; neighbours 1 P at 1.51 Å, 1 Mn at 1.93 Å, 1 Li at 2.07 Å
Volume 402.2 Å³ per formula unit, formation energy −1638 kcal/mol

---

LiMnPO4
Space group C2 (No. 5), 28 atoms in the conventional cell
Cell: a = 9.718 Å, b = 4.898 Å, c = 6.557 Å, β = 104.86 °
Li ×2 at 0.5000 0.4408 0.0000; neighbours 4 O at 1.86–2.06 Å
Li ×2 at 0.5000 0.4692 0.5000; neighbours 4 O at 2.00–2.07 Å
Mn ×4 at 0.8537 0.5027 0.7753; neighbours 5 O at 2.09–2.28 Å
P ×4 at 0.8253 0.5091 0.2718; neighbours 4 O at 1.52–1.56 Å
O ×4 at 0.8325 0.0824 0.8297; neighbours 1 P at 1.55 Å, 1 Li at 1.86 Å, 1 Mn at 2.11 Å
O ×4 at 0.9177 0.6118 0.1254; neighbours 1 P at 1.56 Å, 1 Li at 2.06 Å, 2 Mn at 2.21–2.28 Å
O ×4 at 0.8647 0.6581 0.4828; neighbours 1 P at 1.52 Å, 1 Li at 2.00 Å, 1 Mn at 2.09 Å
O ×4 at 0.8464 0.2002 0.2961; neighbours 1 P at 1.53 Å, 1 Li at 2.07 Å, 1 Mn at 2.11 Å
Volume 75.4 Å³ per formula unit, formation energy −406 kcal/mol

---

Li4Mn2P3O12
Space group P2_1/c (No. 14), 84 atoms in the conventional cell
Cell: a = 8.634 Å, b = 8.567 Å, c = 14.886 Å, β = 123.43 °
Li ×4 at 0.3597 0.9315 0.2947; neighbours 5 O at 1.95–2.26 Å
Li ×4 at 0.7497 0.5816 0.7164; neighbours 4 O at 1.94–2.25 Å
Li ×4 at 0.0196 0.2373 0.8165; neighbours 4 O at 1.89–1.98 Å
Li ×4 at 0.3890 0.2573 0.1750; neighbours 4 O at 1.89–2.03 Å
Mn ×4 at 0.3480 0.9448 0.0981; neighbours 6 O at 1.92–2.58 Å
Mn ×4 at 0.8577 0.0479 0.6043; neighbours 6 O at 2.00–2.28 Å
P ×4 at 0.5532 0.7468 0.4990; neighbours 4 O at 1.51–1.56 Å
P ×4 at 0.2510 0.6117 0.1464; neighbours 4 O at 1.49–1.58 Å
P ×4 at 0.9420 0.9047 0.8455; neighbours 4 O at 1.50–1.57 Å
O ×4 at 0.5996 0.1365 0.5689; neighbours 1 P at 1.51 Å, 1 Li at 1.95 Å, 1 Mn at 2.13 Å
O ×4 at 0.4738 0.3376 0.4179; neighbours 1 P at 1.56 Å, 1 Mn at 1.92 Å, 1 Li at 1.99 Å
O ×4 at 0.2322 0.0852 0.1475; neighbours 1 P at 1.57 Å, 2 Li at 1.89–2.26 Å, 1 Mn at 1.95 Å
O ×4 at 0.8777 0.4075 0.8131; neighbours 1 P at 1.54 Å, 2 Li at 1.89–1.94 Å, 1 Mn at 2.25 Å
O ×4 at 0.5451 0.6329 0.4154; neighbours 1 P at 1.55 Å, 1 Mn at 1.92 Å, 1 Li at 2.03 Å
O ×4 at 0.3520 0.7738 0.1891; neighbours 1 P at 1.58 Å, 1 Mn at 1.98 Å, 2 Li at 2.03 Å
O ×4 at 0.1491 0.6132 0.0266; neighbours 1 P at 1.49 Å, 1 Mn at 2.00 Å
O ×4 at 0.9356 0.7423 0.8004; neighbours 1 P at 1.53 Å, 2 Li at 1.96–1.98 Å, 1 Mn at 2.28 Å
O ×4 at 0.7465 0.8169 0.5648; neighbours 1 P at 1.52 Å, 1 Li at 1.93 Å, 1 Mn at 2.14 Å
O ×4 at 0.1223 0.9357 0.9502; neighbours 1 P at 1.50 Å, 1 Mn at 1.98 Å
O ×4 at 0.9083 0.0335 0.7647; neighbours 1 P at 1.54 Å, 2 Li at 1.94–1.99 Å, 1 Mn at 2.18 Å
O ×4 at 0.3959 0.4795 0.2007; neighbours 1 P at 1.55 Å, 3 Li at 1.94–2.25 Å, 1 Mn at 2.58 Å
Volume 229.7 Å³ per formula unit, formation energy −1223 kcal/mol